LiRSe2 in P4/mmm (No. 123): R = Nd, Sm, Gd, Tb, Dy and Ho (calculated, from a machine-learned potential, ±0.03 eV per atom)

compound,a (Å),c (Å),volume per formula unit (Å³),R–Se distance (Å),energy of formation (eV per formula unit)
LiNdSe2,4.155,5.647,97.5,2.82,-7.41
LiSmSe2,4.121,5.598,95.1,2.80,-7.37
LiGdSe2,4.081,5.568,92.7,2.78,-7.38
LiTbSe2,4.063,5.533,91.3,2.77,-7.44
LiDySe2,4.060,5.502,90.7,2.75,-7.50
LiHoSe2,4.045,5.480,89.7,2.74,-7.50

* * *

Mixtures of solids and their lowest-energy products at 0 K

Li2Se + Rh: no products of lower energy found

XeF2 + TiF4: no products of lower energy found

Lu2O3 + In: no products of lower energy found

* * *

Reactions of solids, 0 K

Li2Se + CaO → Li2O + CaSe
Formation energies (kJ/mol): Li2Se -421; CaO -635; Li2O -601; CaSe -447.
ΔE = 1×(-601) + 1×(-447) − 1×(-421) − 1×(-635) = 8 ± 14 kJ/mol

2 Li3N + Nd2Te3 → 3 Li2Te + 2 NdN
Formation energies (kJ/mol): Li3N -167.8; Nd2Te3 -831.3; Li2Te -347.7; NdN -304.8.
ΔE = 3×(-347.7) + 2×(-304.8) − 2×(-167.8) − 1×(-831.3) ≈ -486 ± 40 kJ/mol

MgBr2 + SrCl2 → MgCl2 + SrBr2
Formation energies (kJ/mol): MgBr2 -512.0; SrCl2 -837.4; MgCl2 -643.6; SrBr2 -710.1.
ΔE = 1×(-643.6) + 1×(-710.1) − 1×(-512.0) − 1×(-837.4) ≈ -4 ± 4 kJ/mol

6 CsF + La2S3 → 3 Cs2S + 2 LaF3
Formation energies (kJ/mol): CsF -555.3; La2S3 -1201.4; Cs2S -361.1; LaF3 -1724.6.
ΔE = 3×(-361.1) + 2×(-1724.6) − 6×(-555.3) − 1×(-1201.4) ≈ 1 ± 40 kJ/mol

3 ZnSe + 2 YF3 → 3 ZnF2 + Y2Se3
Formation energies (kJ/mol): ZnSe -178.1; YF3 -1734.3; ZnF2 -772.5; Y2Se3 -1059.7.
ΔE = 3×(-772.5) + 1×(-1059.7) − 3×(-178.1) − 2×(-1734.3) ≈ 626 ± 40 kJ/mol

Al2O3 + 2 GaI3 → 2 AlI3 + Ga2O3
Formation energies (kJ/mol): Al2O3 -1685; GaI3 -225; AlI3 -303; Ga2O3 -1099.
ΔE = 2×(-303) + 1×(-1099) − 1×(-1685) − 2×(-225) = 430 ± 20 kJ/mol

* * *

3 Li2Se + 2 LuCl3 = 6 LiCl + Lu2Se3   -75 ± 12 kcal/mol
3 BaO + 2 LaF3 = 3 BaF2 + La2O3   -78 ± 5 kcal/mol

* * *

LiZSe2 in I4_1/amd (No. 141): Z = Nd, Tb, Dy, Ho and Er (±3 kJ/mol per atom)

| compound | a (Å) | c (Å) | Z–Se distance (Å) | formation energy (kJ/mol) |
| --- | --- | --- | --- | --- |
| LiNdSe2 | 5.791 | 11.640 | 2.90 | -736 |
| LiTbSe2 | 5.665 | 11.463 | 2.83 | -742 |
| LiDySe2 | 5.641 | 11.513 | 2.82 | -748 |
| LiHoSe2 | 5.616 | 11.489 | 2.81 | -749 |
| LiErSe2 | 5.598 | 11.473 | 2.80 | -752 |

* * *

Mixtures of solids and their lowest-energy products at 0 K

Li2Se + Tb2Se3 -> 2 LiTbSe2   -32 ± 20 kJ/mol
2 NbBr5 + 5 Ba -> 2 Nb + 5 BaBr2   -2667 ± 30 kJ/mol